Relaxed crystal structures (computed, machine-learned potential, ±0.03 eV per atom)

Dy2S3
Space group Pnma (No. 62), 20 atoms in the conventional cell
Cell: a = 7.253 Å, b = 3.865 Å, c = 15.087 Å
Dy ×4 at 0.7659 0.7500 0.0428; neighbours 7 S at 2.71–2.88 Å
Dy ×4 at 0.8600 0.2500 0.2955; neighbours 8 S at 2.72–3.05 Å
S ×4 at 0.6509 0.7500 0.2187; neighbours 5 Dy at 2.72–2.87 Å
S ×4 at 0.6235 0.2500 0.9325; neighbours 5 Dy at 2.75–2.85 Å
S ×4 at 0.5095 0.7500 0.6078; neighbours 5 Dy at 2.71–3.05 Å
Volume 105.7 Å³ per formula unit, formation energy -11.97 eV per formula unit

Dy11S16
Space group P2_12_12 (No. 18), 54 atoms in the conventional cell
Cell: a = 8.272 Å, b = 16.578 Å, c = 8.237 Å
Dy ×4 at 0.6221 0.8775 0.2376; neighbours 8 S at 2.70–3.16 Å
Dy ×4 at 0.2532 0.8177 0.9987; neighbours 8 S at 2.74–3.10 Å
Dy ×4 at 0.0067 0.7512 0.3791; neighbours 8 S at 2.73–2.97 Å
Dy ×4 at 0.3629 0.6190 0.2371; neighbours 8 S at 2.71–3.21 Å
Dy ×4 at 0.7584 0.5614 0.4770; neighbours 8 S at 2.70–3.16 Å
Dy ×2 at 0.5000 0.5000 0.8594; neighbours 8 S at 2.72–2.96 Å
S ×4 at 0.1879 0.7833 0.6801; neighbours 6 Dy at 2.74–3.21 Å
S ×4 at 0.9285 0.8427 0.0797; neighbours 6 Dy at 2.72–3.10 Å
S ×4 at 0.0749 0.6682 0.0739; neighbours 5 Dy at 2.70–2.95 Å
S ×4 at 0.8278 0.7186 0.6824; neighbours 6 Dy at 2.75–3.16 Å
S ×4 at 0.6736 0.5394 0.1639; neighbours 5 Dy at 2.70–2.96 Å
S ×4 at 0.4387 0.5902 0.5574; neighbours 6 Dy at 2.74–3.16 Å
S ×4 at 0.0778 0.5932 0.4393; neighbours 5 Dy at 2.71–2.92 Å
S ×4 at 0.8150 0.5377 0.7987; neighbours 5 Dy at 2.72–2.97 Å
Volume 564.8 Å³ per formula unit, formation energy -64.42 eV per formula unit

Dy5S7
Space group C2/m (No. 12), 24 atoms in the conventional cell
Cell: a = 12.781 Å, b = 3.805 Å, c = 11.519 Å, β = 104.96 °
Dy ×2 at 0.0000 0.0000 0.5000; neighbours 6 S at 2.67–2.73 Å
Dy ×4 at 0.8869 0.0000 0.0792; neighbours 6 S at 2.67–2.79 Å
Dy ×4 at 0.6978 0.0000 0.3105; neighbours 7 S at 2.71–2.94 Å
S ×2 at 0.5000 0.0000 0.0000; neighbours 4 Dy at 2.69 Å
S ×4 at 0.8413 0.5000 0.4489; neighbours 5 Dy at 2.73–2.94 Å
S ×4 at 0.5420 0.5000 0.2849; neighbours 4 Dy at 2.67–2.71 Å
S ×4 at 0.7400 0.0000 0.8531; neighbours 5 Dy at 2.74–2.93 Å
Volume 270.6 Å³ per formula unit, formation energy -28.74 eV per formula unit

DyS2
Space group P1 (No. 1), 6 atoms in the conventional cell
Cell: a = 4.910 Å, b = 5.299 Å, c = 5.480 Å, α = 103.42 °, β = 92.93 °, γ = 96.86 °
Dy ×1 at 0.4477 0.7589 0.1627; neighbours 7 S at 2.69–2.94 Å
Dy ×1 at 0.9422 0.4233 0.5226; neighbours 8 S at 2.66–3.70 Å
S ×1 at 0.6266 0.2646 0.0759; neighbours 1 S at 2.10 Å, 4 Dy at 2.73–3.70 Å
S ×1 at 0.4686 0.6188 0.6467; neighbours 4 Dy at 2.66–2.92 Å
S ×1 at 0.9786 0.8916 0.3592; neighbours 4 Dy at 2.69–2.82 Å
S ×1 at 0.0362 0.2928 0.9829; neighbours 1 S at 2.10 Å, 3 Dy at 2.80–2.95 Å
Volume 68.6 Å³ per formula unit, formation energy -5.59 eV per formula unit

DyS
Space group Fm-3m (No. 225), 8 atoms in the conventional cell
Cell: a = 5.476 Å
Dy ×4 at 0.5000 0.5000 0.0000; neighbours 6 S at 2.74 Å
S ×4 at 0.0000 0.0000 0.5000; neighbours 6 Dy at 2.74 Å
Volume 41.0 Å³ per formula unit, formation energy -4.58 eV per formula unit
Same arrangement of atoms: InN, ErH, BaO, PuS

Dy3S4
Space group I-43d (No. 220), 28 atoms in the conventional cell
Cell: a = 8.255 Å
Dy ×12 at 0.8750 0.0000 0.2500; neighbours 8 S at 2.75–2.97 Å
S ×16 at 0.5715 0.0715 0.4285; neighbours 6 Dy at 2.75–2.97 Å
Volume 140.6 Å³ per formula unit, formation energy -16.62 eV per formula unit
Same arrangement of atoms: Zr3N4, Dy3Se4, Nd3Se4, Gd3Se4

Dy2S3
Space group I-42d (No. 122), 80 atoms in the conventional cell
Cell: a = 8.266 Å, c = 24.718 Å
Dy ×16 at 0.3606 0.2395 0.9614; neighbours 8 S at 2.70–3.17 Å
Dy ×8 at 0.5000 0.0000 0.4149; neighbours 8 S at 2.73–2.99 Å
Dy ×8 at 0.2500 0.6188 0.3750; neighbours 8 S at 2.74–3.05 Å
S ×16 at 0.8198 0.0655 0.4344; neighbours 6 Dy at 2.73–3.17 Å
S ×16 at 0.4299 0.3162 0.3940; neighbours 5 Dy at 2.71–2.96 Å
S ×16 at 0.3254 0.5790 0.2673; neighbours 5 Dy at 2.70–2.99 Å
Volume 105.5 Å³ per formula unit, formation energy -11.81 eV per formula unit
Same arrangement of atoms: Pr2S3, La2S3, Lu2Se3, Ce2Se3

Dy12Si5S28
Space group P1 (No. 1), 45 atoms in the conventional cell
Cell: a = 9.726 Å, b = 11.245 Å, c = 11.258 Å, α = 60.55 °, β = 64.43 °, γ = 64.40 °
Dy ×1 at 0.2334 0.9316 0.7001; neighbours 8 S at 2.75–2.96 Å
Dy ×1 at 0.2223 0.4666 0.1819; neighbours 8 S at 2.67–3.61 Å
Dy ×1 at 0.6487 0.7036 0.4227; neighbours 8 S at 2.66–3.57 Å
Dy ×1 at 0.6343 0.1868 0.9494; neighbours 8 S at 2.71–2.99 Å
Dy ×1 at 0.1307 0.7500 0.4689; neighbours 8 S at 2.69–3.55 Å
Dy ×1 at 0.1293 0.2361 0.0017; neighbours 8 S at 2.73–2.96 Å
Dy ×1 at 0.7766 0.0423 0.3059; neighbours 8 S at 2.66–3.01 Å
Dy ×1 at 0.7735 0.5716 0.7954; neighbours 8 S at 2.74–3.24 Å
Dy ×1 at 0.3668 0.3165 0.5448; neighbours 8 S at 2.75–3.23 Å
Dy ×1 at 0.3449 0.8090 0.0663; neighbours 8 S at 2.67–3.01 Å
Dy ×1 at 0.8624 0.2720 0.5014; neighbours 8 S at 2.75–3.21 Å
Dy ×1 at 0.8724 0.7617 0.0175; neighbours 8 S at 2.67–3.07 Å
Si ×1 at 0.3342 0.0887 0.2512; neighbours 4 S at 2.09–2.14 Å
Si ×1 at 0.3340 0.5815 0.7425; neighbours 4 S at 2.10–2.13 Å
Si ×1 at 0.6662 0.0058 0.6639; neighbours 4 S at 2.09–2.13 Å
Si ×1 at 0.6668 0.5047 0.1599; neighbours 4 S at 2.10–2.13 Å
Si ×1 at 0.0014 0.2284 0.7718; neighbours 6 S at 2.30–2.39 Å
S ×1 at 0.3326 0.9027 0.4335; neighbours 1 Si at 2.09 Å, 3 Dy at 2.87–2.92 Å
S ×1 at 0.3341 0.3993 0.9298; neighbours 1 Si at 2.10 Å, 3 Dy at 2.88–2.92 Å
S ×1 at 0.6730 0.3141 0.3393; neighbours 1 Si at 2.10 Å, 3 Dy at 2.87–2.94 Å
S ×1 at 0.6606 0.8269 0.8536; neighbours 1 Si at 2.09 Å, 3 Dy at 2.89–2.99 Å
S ×1 at 0.1072 0.2396 0.2523; neighbours 1 Si at 2.12 Å, 3 Dy at 2.75–2.86 Å
S ×1 at 0.1026 0.7253 0.7387; neighbours 1 Si at 2.13 Å, 3 Dy at 2.81–3.07 Å
S ×1 at 0.4718 0.2104 0.2222; neighbours 1 Si at 2.13 Å, 3 Dy at 2.83–3.01 Å
S ×1 at 0.4877 0.6925 0.7065; neighbours 1 Si at 2.13 Å, 3 Dy at 2.75–2.90 Å
S ×1 at 0.4129 0.0463 0.0631; neighbours 1 Si at 2.14 Å, 3 Dy at 2.71–3.00 Å
S ×1 at 0.4224 0.5442 0.5523; neighbours 1 Si at 2.12 Å, 3 Dy at 2.87–2.96 Å
S ×1 at 0.8951 0.0086 0.5186; neighbours 1 Si at 2.12 Å, 3 Dy at 2.75–2.96 Å
S ×1 at 0.8970 0.5069 0.0136; neighbours 1 Si at 2.13 Å, 3 Dy at 2.79–2.93 Å
S ×1 at 0.5196 0.0354 0.5499; neighbours 1 Si at 2.13 Å, 3 Dy at 2.80–2.96 Å
S ×1 at 0.5259 0.5376 0.0396; neighbours 1 Si at 2.13 Å, 3 Dy at 2.75–2.94 Å
S ×1 at 0.5801 0.1964 0.7028; neighbours 1 Si at 2.13 Å, 3 Dy at 2.77–2.99 Å
S ×1 at 0.5804 0.6933 0.2009; neighbours 1 Si at 2.12 Å, 3 Dy at 2.78–2.91 Å
S ×1 at 0.1399 0.2251 0.5479; neighbours 1 Si at 2.30 Å, 4 Dy at 2.75–3.61 Å
S ×1 at 0.1669 0.7390 0.9955; neighbours 4 Dy at 2.67–2.91 Å
S ×1 at 0.7375 0.9178 0.1788; neighbours 4 Dy at 2.66–2.96 Å
S ×1 at 0.7740 0.3851 0.7036; neighbours 1 Si at 2.31 Å, 4 Dy at 2.75–3.57 Å
S ×1 at 0.0925 0.9528 0.2152; neighbours 4 Dy at 2.67–2.96 Å
S ×1 at 0.0895 0.4111 0.7291; neighbours 1 Si at 2.32 Å, 4 Dy at 2.75–3.55 Å
S ×1 at 0.8388 0.7437 0.5134; neighbours 4 Dy at 2.69–2.97 Å
S ×1 at 0.8492 0.2378 0.9991; neighbours 1 Si at 2.37 Å, 4 Dy at 2.72–3.24 Å
S ×1 at 0.2359 0.0763 0.8396; neighbours 1 Si at 2.36 Å, 4 Dy at 2.76–3.23 Å
S ×1 at 0.2567 0.5659 0.3362; neighbours 4 Dy at 2.67–3.01 Å
S ×1 at 0.9137 0.0431 0.8059; neighbours 1 Si at 2.39 Å, 4 Dy at 2.75–3.21 Å
S ×1 at 0.9042 0.5347 0.3048; neighbours 4 Dy at 2.66–3.02 Å
Volume 928.5 Å³ per formula unit, formation energy -84.62 eV per formula unit

---

Relaxed crystal structures (±3 kJ/mol per atom)

Sm3DyS4
Space group Pmmm (No. 47), 8 atoms in the conventional cell
Cell: a = 3.983 Å, b = 5.644 Å, c = 7.987 Å
Sm ×2 at 0.5000 0.0000 0.7501; neighbours 6 S at 2.82 Å
Sm ×1 at 0.0000 0.5000 0.0000; neighbours 6 S at 2.82–2.88 Å
Dy ×1 at 0.0000 0.5000 0.5000; neighbours 6 S at 2.77–2.82 Å
S ×1 at 0.0000 0.0000 0.0000; neighbours 6 Sm at 2.82 Å
S ×2 at 0.5000 0.5000 0.2597; neighbours 2 Dy at 2.77 Å, 4 Sm at 2.82–2.88 Å
S ×1 at 0.0000 0.0000 0.5000; neighbours 4 Sm at 2.82 Å, 2 Dy at 2.82 Å
Volume 179.6 Å³ per formula unit, formation energy -1834 kJ/mol

---

Dy2SnS5
Space group Pbam (No. 55), 16 atoms in the conventional cell
Cell: a = 7.662 Å, b = 11.225 Å, c = 3.775 Å
Dy ×4 at 0.5296 0.6733 0.5000; neighbours 8 S at 2.72–2.95 Å
Sn ×2 at 0.5000 0.0000 0.0000; neighbours 6 S at 2.54–2.57 Å
S ×2 at 0.0000 0.0000 0.0000; neighbours 4 Dy at 2.72 Å
S ×4 at 0.8237 0.6945 0.0000; neighbours 1 Sn at 2.57 Å, 4 Dy at 2.87–2.95 Å
S ×4 at 0.6704 0.9040 0.5000; neighbours 2 Sn at 2.54 Å, 2 Dy at 2.81–2.89 Å
Volume 162.3 Å³ per formula unit, formation energy -1312 kJ/mol

---

Dy2SnS3
Space group P1 (No. 1), 12 atoms in the conventional cell
Cell: a = 6.802 Å, b = 6.816 Å, c = 6.859 Å, α = 100.44 °, β = 106.30 °, γ = 105.01 °
Dy ×1 at 0.5296 0.9431 0.4399; neighbours 5 S at 2.67–2.86 Å
Dy ×1 at 0.3607 0.4288 0.6578; neighbours 6 S at 2.66–2.87 Å
Dy ×1 at 0.9505 0.4027 0.0512; neighbours 6 S at 2.76–3.15 Å
Dy ×1 at 0.1668 0.9151 0.8328; neighbours 6 S at 2.65–2.83 Å
Sn ×1 at 0.6761 0.5516 0.3173; neighbours 4 S at 2.89–3.36 Å
Sn ×1 at 0.8325 0.9417 0.1812; neighbours 4 S at 2.56–3.23 Å
S ×1 at 0.7913 0.6791 0.8423; neighbours 2 Sn at 2.56–3.36 Å, 3 Dy at 2.67–2.82 Å
S ×1 at 0.2387 0.1447 0.2473; neighbours 2 Sn at 2.62–3.35 Å, 4 Dy at 2.83–3.15 Å
S ×1 at 0.9732 0.1792 0.6751; neighbours 4 Dy at 2.70–2.85 Å, 1 Sn at 3.23 Å
S ×1 at 0.1653 0.6690 0.4690; neighbours 4 Dy at 2.66–2.83 Å, 1 Sn at 3.03 Å
S ×1 at 0.5305 0.1529 0.8092; neighbours 4 Dy at 2.65–2.76 Å
S ×1 at 0.3375 0.6502 0.0297; neighbours 4 Dy at 2.74–2.86 Å, 2 Sn at 2.89–3.19 Å
Volume 141.8 Å³ per formula unit, formation energy -1011 kJ/mol